## Crystal structure (calculated, from a machine-learned potential, ±0.7 kcal/mol per atom)

### Li2CrPO6
Space group Pna2_1 (No. 33), 40 atoms in the conventional cell
Cell: a = 10.000 Å, b = 4.591 Å, c = 8.572 Å
Li ×4 at 0.0938 0.0129 0.3105; neighbours 6 O at 1.98–2.31 Å
Li ×4 at 0.1361 0.5410 0.6263; neighbours 6 O at 1.96–2.22 Å
Cr ×4 at 0.1114 0.4880 0.9986; neighbours 6 O at 1.61–2.25 Å
P ×4 at 0.2165 0.0847 0.8070; neighbours 4 O at 1.51–1.56 Å
O ×4 at 0.0099 0.2889 0.4691; neighbours 1 Cr at 1.61 Å, 2 Li at 2.04–2.18 Å
O ×4 at 0.0518 0.2484 0.1239; neighbours 1 Cr at 1.65 Å, 2 Li at 1.98–2.11 Å
O ×4 at 0.0755 0.2281 0.8106; neighbours 1 P at 1.56 Å, 2 Li at 2.02–2.22 Å, 1 Cr at 2.04 Å
O ×4 at 0.2162 0.7402 0.4467; neighbours 1 P at 1.55 Å, 2 Li at 1.96–2.10 Å, 1 Cr at 2.11 Å
O ×4 at 0.2163 0.7558 0.8168; neighbours 1 P at 1.51 Å, 2 Li at 2.07–2.20 Å, 1 Cr at 2.25 Å
O ×4 at 0.2154 0.6954 0.1564; neighbours 1 P at 1.55 Å, 1 Cr at 1.95 Å, 2 Li at 2.19–2.31 Å
Volume 98.4 Å³ per formula unit, formation energy -529 kcal/mol

* * *

## Crystal structures (±3 kJ/mol per atom)

Li2CrP4O12
Space group P2_1/c (No. 14), 76 atoms in the conventional cell
Cell: a = 7.706 Å, b = 11.937 Å, c = 12.390 Å, β = 117.79 °
Li ×4 at 0.8912 0.0548 0.5494
Li ×4 at 0.7625 0.7422 0.2435
Cr ×4 at 0.2597 0.1667 0.9924
P ×4 at 0.0849 0.8388 0.6831
P ×4 at 0.9276 0.4212 0.5948
P ×4 at 0.6354 0.3352 0.1772
P ×4 at 0.4381 0.9340 0.1335
O ×4 at 0.2315 0.6289 0.8715
O ×4 at 0.0974 0.3465 0.6225
O ×4 at 0.0757 0.9213 0.5908
O ×4 at 0.1456 0.9020 0.8061
O ×4 at 0.7358 0.2420 0.2831
O ×4 at 0.6089 0.8604 0.1623
O ×4 at 0.9460 0.5444 0.5886
O ×4 at 0.9007 0.7737 0.6498
O ×4 at 0.7464 0.3749 0.4755
O ×4 at 0.4503 0.0531 0.1042
O ×4 at 0.6157 0.4343 0.2570
O ×4 at 0.5651 0.7950 0.4080
Volume 252.0 Å³ per formula unit, formation energy -4486 kJ/mol

Li2CrP4O12
Space group Cc (No. 9), 76 atoms in the conventional cell
Cell: a = 9.098 Å, b = 14.137 Å, c = 8.126 Å, β = 104.37 °
Li ×4 at 0.6695 0.7804 0.0231
Li ×4 at 0.2787 0.8782 0.3807
Cr ×4 at 0.4621 0.3717 0.2475
P ×4 at 0.8443 0.0812 0.3065
P ×4 at 0.6074 0.2044 0.1019
P ×4 at 0.3182 0.2081 0.4086
P ×4 at 0.1321 0.0694 0.1951
O ×4 at 0.8374 0.9765 0.3071
O ×4 at 0.8310 0.1328 0.4606
O ×4 at 0.7190 0.1173 0.1461
O ×4 at 0.1416 0.1132 0.0323
O ×4 at 0.6166 0.2627 0.2606
O ×4 at 0.4594 0.8305 0.5060
O ×4 at 0.4934 0.6139 0.2524
O ×4 at 0.4638 0.7966 0.0359
O ×4 at 0.3022 0.2729 0.2589
O ×4 at 0.6801 0.2704 0.9877
O ×4 at 0.2726 0.1030 0.3417
O ×4 at 0.1301 0.9636 0.2079
Volume 253.1 Å³ per formula unit, formation energy -4490 kJ/mol

Li3Cr2P3O12
Space group P1 (No. 1), 40 atoms in the conventional cell
Cell: a = 8.148 Å, b = 8.361 Å, c = 9.289 Å, α = 85.08 °, β = 77.12 °, γ = 66.76 °
Li ×1 at 0.9934 0.3002 0.1295
Li ×1 at 0.6692 0.4089 0.4582
Li ×1 at 0.9694 0.5193 0.7385
Li ×1 at 0.6824 0.2549 0.8045
Li ×1 at 0.1649 0.7328 0.4573
Li ×1 at 0.0703 0.7042 0.8546
Cr ×1 at 0.5093 0.6165 0.8230
Cr ×1 at 0.5183 0.0506 0.6293
Cr ×1 at 0.5067 0.7864 0.3441
Cr ×1 at 0.5060 0.4644 0.1357
P ×1 at 0.3275 0.8891 0.6743
P ×1 at 0.0673 0.1617 0.4045
P ×1 at 0.7226 0.6348 0.0422
P ×1 at 0.3203 0.3375 0.8959
P ×1 at 0.8367 0.9210 0.6689
P ×1 at 0.6175 0.1306 0.3443
O ×1 at 0.2548 0.7958 0.8106
O ×1 at 0.5407 0.8119 0.6899
O ×1 at 0.0459 0.9732 0.3737
O ×1 at 0.9163 0.3046 0.3434
O ×1 at 0.7722 0.4351 0.0677
O ×1 at 0.1954 0.0161 0.2678
O ×1 at 0.5181 0.6841 0.0235
O ×1 at 0.3214 0.8097 0.5328
O ×1 at 0.3119 0.5720 0.3012
O ×1 at 0.4733 0.1780 0.8064
O ×1 at 0.6265 0.4589 0.6606
O ×1 at 0.8404 0.6726 0.9068
O ×1 at 0.2175 0.2879 0.0330
O ×1 at 0.4940 0.5558 0.3203
O ×1 at 0.7154 0.7290 0.1770
O ×1 at 0.7522 0.4516 0.7556
O ×1 at 0.5658 0.2356 0.4892
O ×1 at 0.4442 0.4291 0.9429
O ×1 at 0.8508 0.9771 0.8305
O ×1 at 0.2058 0.4627 0.7957
O ×1 at 0.9756 0.7434 0.6236
O ×1 at 0.9294 0.0607 0.6911
O ×1 at 0.5529 0.9817 0.4120
O ×1 at 0.5391 0.2285 0.2150
Volume 283.4 Å³ per formula unit, formation energy -3544 kJ/mol